## Crystal structure (calculated, from a machine-learned potential, ±0.7 kcal/mol per atom)

CsNb4Br11
Space group Pmma (No. 51), 32 atoms in the conventional cell
Cell: a = 16.916 Å, b = 7.257 Å, c = 6.934 Å
Cs ×2; neighbours 12 Br at 3.63–4.08 Å
Nb ×4; neighbours 6 Br at 2.55–2.77 Å
Nb ×4; neighbours 6 Br at 2.61–2.73 Å
Br ×4; neighbours 2 Nb at 2.73 Å, 1 Cs at 3.73 Å
Br ×4; neighbours 3 Nb at 2.56–2.61 Å
Br ×8; neighbours 2 Nb at 2.55–2.62 Å, 1 Cs at 3.63 Å
Br ×2; neighbours 2 Nb at 2.77 Å, 2 Cs at 3.68 Å
Br ×4; neighbours 2 Nb at 2.71 Å, 2 Cs at 3.83–4.08 Å
Volume 425.6 Å³ per formula unit, formation energy -447 kcal/mol

* * *

## Crystal structures (±0.03 eV per atom)

LiSn4P7O24
Space group P1 (No. 1), 72 atoms in the conventional cell
Cell: a = 10.209 Å, b = 10.928 Å, c = 11.175 Å, α = 110.26 °, β = 112.21 °, γ = 102.14 °
Li: neighbours 3 O at 1.80–2.40 Å
Sn: neighbours 4 to 6 O at 1.96–2.93 Å
P: neighbours 4 O at 1.47–1.63 Å
O: neighbours 1 to 2 P at 1.47–1.63 Å, 0 to 2 Sn at 1.96–2.93 Å, 0 to 1 Li at 1.80–2.40 Å
Volume 497.8 Å³ per formula unit, formation energy -81.90 eV per formula unit

Na7Ca2In2P5SO24
Space group P1 (No. 1), 123 atoms in the conventional cell
Cell: a = 9.075 Å, b = 9.110 Å, c = 21.819 Å, α = 89.69 °, β = 89.40 °, γ = 60.13 °
Na: neighbours 6 to 9 O at 2.23–3.04 Å
Ca: neighbours 6 to 7 O at 2.21–2.85 Å
In: neighbours 6 O at 2.06–2.40 Å
P: neighbours 4 O at 1.51–1.57 Å
S: neighbours 4 O at 1.44–1.50 Å
O: neighbours 0 to 1 S at 1.44–1.50 Å, 0 to 1 In at 2.06–2.40 Å, 1 to 4 Na at 2.23–3.04 Å, 0 to 1 P at 1.51–1.57 Å, 0 to 2 Ca at 2.21–2.85 Å
Volume 521.4 Å³ per formula unit, formation energy -104.56 eV per formula unit